Relaxed crystal structure (computed, from a machine-learned potential, ±0.7 kcal/mol per atom)

### LiVOF3
Space group P2_1/c (No. 14), 24 atoms in the conventional cell
Cell: a = 7.593 Å, b = 4.803 Å, c = 7.187 Å, β = 102.63 °
Li ×4 at 0.1262 0.7544 0.3598
V ×4 at 0.3241 0.2303 0.7033
O ×4 at 0.4573 0.5269 0.2957
F ×4 at 0.0965 0.4339 0.1983
F ×4 at 0.1981 0.9448 0.0905
F ×4 at 0.3027 0.0891 0.4415
Volume 63.9 Å³ per formula unit, formation energy -412 kcal/mol